Numbers of F neighbours of Rh, 61 sites with F alone (calculated, machine-learned potential)

| neighbours | share |
| --- | --- |
| 6 | 93% |
| other | 7% |